# Relaxed crystal structures (calculated, ±1.2 kcal/mol per atom)

### MgZrNi2
Space group Fm-3m (No. 225), 16 atoms in the conventional cell
Cell: a = 6.225 Å
Mg ×4 at 0.5000 0.0000 0.0000; neighbours 8 Ni at 2.70 Å, 6 Zr at 3.11 Å
Zr ×4 at 0.0000 0.5000 0.5000; neighbours 8 Ni at 2.70 Å, 6 Mg at 3.11 Å
Ni ×8 at 0.2500 0.2500 0.2500; neighbours 4 Zr at 2.70 Å, 4 Mg at 2.70 Å
Volume 60.3 Å³ per formula unit, formation energy -31 kcal/mol
Same arrangement of atoms: YbAu2Sn, CaTmIn2, SrLaAg2, CaNdZn2

### Pr2NiGe4
Space group Amm2 (No. 38), 14 atoms in the conventional cell
Cell: a = 4.077 Å, b = 4.169 Å, c = 16.682 Å
Pr ×2 at 0.0000 0.5000 0.3905; neighbours 10 Ge at 3.05–3.29 Å, 1 Ni at 3.43 Å, 6 Pr at 4.08–4.17 Å
Pr ×2 at 0.5000 0.0000 0.1037; neighbours 10 Ge at 3.08–3.28 Å, 4 Ni at 3.21 Å, 6 Pr at 4.08–4.17 Å
Ni ×2 at 0.0000 0.5000 0.1848; neighbours 5 Ge at 2.35–2.39 Å, 5 Pr at 3.21–3.43 Å
Ge ×2 at 0.0000 0.5000 0.0435; neighbours 1 Ni at 2.36 Å, 2 Ge at 2.55 Å, 6 Pr at 3.08–3.29 Å
Ge ×2 at 0.5000 0.0000 0.4515; neighbours 2 Ge at 2.55 Å, 6 Pr at 3.09–3.28 Å
Ge ×2 at 0.0000 0.0000 0.2554; neighbours 2 Ni at 2.39 Å, 4 Pr at 3.07–3.25 Å
Ge ×2 at 0.5000 0.5000 0.2547; neighbours 2 Ni at 2.35 Å, 4 Pr at 3.05–3.27 Å
Volume 141.7 Å³ per formula unit, formation energy -128 kcal/mol